Crystal structures (computed, ±3 kJ/mol per atom)

### MoW3Te2Se2S4
Space group P3m1 (No. 156), 12 atoms in the conventional cell
Cell: a = 3.268 Å, c = 34.004 Å
Te ×1 at 0.0000 0.0000 0.7128
Te ×1 at 0.0000 0.0000 0.6007
Mo ×1 at 0.0000 0.0000 0.4623
W ×1 at 0.0000 0.0000 0.0996
W ×1 at 0.3333 0.6667 0.2842
W ×1 at 0.3333 0.6667 0.6568
Se ×1 at 0.3333 0.6667 0.0504
Se ×1 at 0.3333 0.6667 0.1488
S ×1 at 0.0000 0.0000 0.3292
S ×1 at 0.3333 0.6667 0.4175
S ×1 at 0.3333 0.6667 0.5072
S ×1 at 0.0000 0.0000 0.2392
Volume 314.6 Å³ per formula unit, formation energy -669 kJ/mol

### MoW3Te2Se2S4
Space group P3m1 (No. 156), 12 atoms in the conventional cell
Cell: a = 3.267 Å, c = 35.685 Å
Te ×1 at 0.0000 0.0000 0.3353
Te ×1 at 0.0000 0.0000 0.2283
Mo ×1 at 0.0000 0.0000 0.0961
W ×1 at 0.0000 0.0000 0.4743
W ×1 at 0.3333 0.6667 0.2818
W ×1 at 0.3333 0.6667 0.6507
Se ×1 at 0.3333 0.6667 0.4274
Se ×1 at 0.3333 0.6667 0.5213
S ×1 at 0.0000 0.0000 0.6936
S ×1 at 0.3333 0.6667 0.0534
S ×1 at 0.3333 0.6667 0.1389
S ×1 at 0.0000 0.0000 0.6078
Volume 329.9 Å³ per formula unit, formation energy -672 kJ/mol

### Mo3WTe4Se2S2
Space group P3m1 (No. 156), 12 atoms in the conventional cell
Cell: a = 3.352 Å, c = 26.666 Å
Te ×1 at 0.3333 0.6667 0.8279
Te ×1 at 0.6667 0.3333 0.4202
Te ×1 at 0.6667 0.3333 0.5601
Te ×1 at 0.3333 0.6667 0.6879
Mo ×1 at 0.3333 0.6667 0.0113
Mo ×1 at 0.3333 0.6667 0.4901
Mo ×1 at 0.6667 0.3333 0.7579
W ×1 at 0.6667 0.3333 0.2436
Se ×1 at 0.6667 0.3333 0.9498
Se ×1 at 0.6667 0.3333 0.0728
S ×1 at 0.3333 0.6667 0.3001
S ×1 at 0.3333 0.6667 0.1872
Volume 259.5 Å³ per formula unit, formation energy -607 kJ/mol